# Relaxed crystal structures (computed, ±0.05 eV/atom)

Mg14YCO16
Space group Amm2 (No. 38), 64 atoms in the conventional cell
Cell: a = 4.194 Å, b = 12.328 Å, c = 12.489 Å
Y ×2 at 0.0000 0.0000 0.0029
Mg ×4 at 0.0000 0.7513 0.7511
Mg ×4 at 0.5000 0.6314 0.6302
Mg ×4 at 0.5000 0.3720 0.3725
Mg ×4 at 0.5000 0.8606 0.3647
Mg ×4 at 0.5000 0.1333 0.6408
Mg ×2 at 0.0000 0.0000 0.2661
Mg ×4 at 0.0000 0.2312 0.5021
Mg ×2 at 0.0000 0.0000 0.7390
C ×2 at 0.5000 0.0000 0.5347
O ×4 at 0.0000 0.3685 0.6263
O ×4 at 0.0000 0.1359 0.3637
O ×4 at 0.0000 0.6279 0.3738
O ×4 at 0.0000 0.8668 0.6378
O ×2 at 0.5000 0.0000 0.2356
O ×4 at 0.5000 0.2492 0.5000
O ×2 at 0.5000 0.0000 0.7598
O ×2 at 0.5000 0.0000 0.9961
O ×4 at 0.5000 0.7512 0.7510
O ×2 at 0.5000 0.0000 0.4388
Volume 322.9 Å³ per formula unit, formation energy -2.843 eV/atom

FeH8P2O10
Space group P2_1/c (No. 14), 42 atoms in the conventional cell
Cell: a = 5.260 Å, b = 9.464 Å, c = 9.258 Å, β = 123.38 °
Fe ×2 at 0.0000 0.0000 0.5000
P ×4 at 0.4912 0.7911 0.1679
H ×4 at 0.2592 0.5139 0.5462
H ×4 at 0.6935 0.5418 0.1609
H ×4 at 0.3334 0.2416 0.0018
H ×4 at 0.0348 0.5627 0.7343
O ×4 at 0.6757 0.8358 0.3550
O ×4 at 0.3760 0.6426 0.1365
O ×4 at 0.8893 0.9866 0.6825
O ×4 at 0.6913 0.6790 0.5922
O ×4 at 0.2059 0.8918 0.0612
Volume 192.4 Å³ per formula unit, formation energy -1.630 eV/atom

RbClO4
Space group C2/c (No. 15), 24 atoms in the conventional cell
Cell: a = 7.444 Å, b = 7.444 Å, c = 7.256 Å, β = 90.33 °
Rb ×4 at 0.0000 0.2492 0.2500
Cl ×4 at 0.5000 0.7511 0.7500
O ×8 at 0.3876 0.8630 0.6352
O ×8 at 0.1115 0.1392 0.6360
Volume 100.5 Å³ per formula unit, formation energy -0.769 eV/atom

* * *

# Relaxed crystal structures (±0.05 eV per atom)

### NH
Space group P-1 (No. 2), 32 atoms in the conventional cell
Cell: a = 4.007 Å, b = 6.803 Å, c = 10.465 Å, α = 73.83 °, β = 88.88 °, γ = 80.95 °
H ×2 at 0.3785 0.1531 0.9016; neighbours 1 N at 1.02 Å
H ×2 at 0.9088 0.0310 0.6097; neighbours 1 N at 1.02 Å
H ×2 at 0.5890 0.0743 0.7118; neighbours 1 N at 1.01 Å
H ×2 at 0.0439 0.2828 0.7977; neighbours 1 N at 1.02 Å
H ×2 at 0.8123 0.6438 0.6829; neighbours 1 N at 1.01 Å
H ×2 at 0.0499 0.6292 0.8951; neighbours 1 N at 1.02 Å
H ×2 at 0.5667 0.5285 0.6089; neighbours 1 N at 1.02 Å
H ×2 at 0.2971 0.7988 0.8136; neighbours 1 N at 1.01 Å
N ×2 at 0.5387 0.5694 0.9518; neighbours 2 N at 1.25–1.38 Å
N ×2 at 0.2828 0.6474 0.8565; neighbours 2 H at 1.01 Å, 1 N at 1.38 Å
N ×2 at 0.8048 0.5232 0.6442; neighbours 2 H at 1.01 Å, 1 N at 1.38 Å
N ×2 at 0.9308 0.0589 0.9474; neighbours 2 N at 1.25–1.38 Å
N ×2 at 0.1599 0.1439 0.8568; neighbours 2 H at 1.02 Å, 1 N at 1.38 Å
N ×2 at 0.4392 0.0128 0.5529; neighbours 2 N at 1.25–1.38 Å
N ×2 at 0.6845 0.9924 0.6485; neighbours 2 H at 1.01 Å, 1 N at 1.38 Å
N ×2 at 0.0439 0.5315 0.5466; neighbours 2 N at 1.25–1.38 Å
Volume 16.9 Å³ per formula unit, formation energy 0.40 eV per formula unit

### EuCr3
Space group Fm-3m (No. 225), 16 atoms in the conventional cell
Cell: a = 6.551 Å
Eu ×4 at 0.0000 0.5000 0.5000; neighbours 14 Cr at 2.84–3.28 Å, 12 Eu at 4.63 Å
Cr ×8 at 0.7500 0.7500 0.2500; neighbours 10 Cr at 2.84–3.28 Å, 4 Eu at 2.84 Å
Cr ×4 at 0.0000 0.0000 0.5000; neighbours 8 Cr at 2.84 Å, 6 Eu at 3.28 Å
Volume 70.3 Å³ per formula unit, formation energy 2.92 eV per formula unit
Same arrangement of atoms: SmAg3, ThTc3

### Ca2CuZn2P3
Space group P6_3/mmc (No. 194), 16 atoms in the conventional cell
Cell: a = 4.031 Å, c = 21.330 Å
Ca ×4 at 0.0000 0.0000 0.1592; neighbours 6 P at 2.92–3.03 Å, 3 Cu at 3.03 Å, 3 Zn at 3.41 Å, 7 Ca at 3.87–4.03 Å
Zn ×4 at 0.6667 0.3333 0.4578; neighbours 4 P at 2.44–2.53 Å, 3 Zn at 2.94 Å, 3 Ca at 3.41 Å
Cu ×2 at 0.3333 0.6667 0.2500; neighbours 3 P at 2.33 Å, 6 Ca at 3.03 Å
P ×4 at 0.3333 0.6667 0.0763; neighbours 4 Zn at 2.44–2.53 Å, 3 Ca at 2.92 Å
P ×2 at 0.6667 0.3333 0.2500; neighbours 3 Cu at 2.33 Å, 6 Ca at 3.03 Å
Volume 150.1 Å³ per formula unit, formation energy -6.95 eV per formula unit

### CuPbLaS3
Space group Pnma (No. 62), 24 atoms in the conventional cell
Cell: a = 8.025 Å, b = 4.117 Å, c = 15.870 Å
La ×4 at 0.2459 0.2500 0.4598; neighbours 7 S at 2.83–3.06 Å
Cu ×4 at 0.1239 0.2500 0.1313; neighbours 4 S at 2.32–2.39 Å
Pb ×4 at 0.0876 0.2500 0.7240; neighbours 7 S at 2.89–3.28 Å
S ×4 at 0.1840 0.2500 0.2782; neighbours 1 Cu at 2.38 Å, 4 Pb at 2.89–3.00 Å, 1 La at 2.92 Å
S ×4 at 0.3802 0.2500 0.0641; neighbours 1 Cu at 2.32 Å, 3 La at 2.83–2.96 Å, 2 Pb at 3.28 Å
S ×4 at 0.0128 0.2500 0.9026; neighbours 2 Cu at 2.39 Å, 1 Pb at 2.90 Å, 3 La at 2.97–3.06 Å
Volume 131.1 Å³ per formula unit, formation energy -7.79 eV per formula unit